## Crystal structures (calculated, ±1.2 kcal/mol per atom)

Sm7Pd3
Space group P6_3mc (No. 186), 20 atoms in the conventional cell
Cell: a = 9.994 Å, c = 6.263 Å
Sm ×2 at 0.3333 0.6667 0.4405
Sm ×6 at 0.1249 0.8751 0.2441
Sm ×6 at 0.5396 0.4604 0.4563
Pd ×6 at 0.8098 0.1902 0.1838
Volume 270.9 Å³ per formula unit, formation energy -123 kcal/mol
Same arrangement of atoms: Ce7Ir3, Ce7Ru3, Ce7Pd3, Y7Pt3

---

SmPd2Sn
Space group Fm-3m (No. 225), 16 atoms in the conventional cell
Cell: a = 6.755 Å
Sm ×4 at 0.0000 0.0000 0.0000
Sn ×4 at 0.5000 0.5000 0.5000
Pd ×8 at 0.2500 0.2500 0.7500
Volume 77.0 Å³ per formula unit, formation energy -85 kcal/mol
Same arrangement of atoms: MgDyRh2, ErPt2Cd, HoPd2Zn, TmRh2Pb

---

PdSn3
Space group Cmce (No. 64), 32 atoms in the conventional cell
Cell: a = 16.995 Å, b = 6.422 Å, c = 6.453 Å
Sn ×8 at 0.0000 0.1601 0.1610
Sn ×16 at 0.8314 0.3315 0.3330
Pd ×8 at 0.9140 0.0000 0.5000
Volume 88.1 Å³ per formula unit, formation energy -30 kcal/mol


## Crystal structures (±5 kJ/mol per atom)

### Pd3Sn
Space group Pm-3m (No. 221), 4 atoms in the conventional cell
Cell: a = 3.960 Å
Sn ×1 at 0.5000 0.5000 0.5000; neighbours 12 Pd at 2.80 Å
Pd ×3 at 0.5000 0.0000 0.0000; neighbours 4 Sn at 2.80 Å, 8 Pd at 2.80 Å
Volume 62.1 Å³ per formula unit, formation energy -228 kJ/mol
Same arrangement of atoms: Hg3Bi, Ca3Hg, NiPt3, Sr3Au

### Pd3Sn
Space group R-3m (No. 166), 12 atoms in the conventional cell
Cell: a = 3.012 Å, c = 25.019 Å
Sn ×3 at 0.6667 0.3333 0.3333; neighbours 6 Pd at 2.68 Å, 6 Sn at 3.01 Å
Pd ×6 at 0.0000 0.0000 0.2520; neighbours 3 Sn at 2.68 Å, 9 Pd at 2.75–3.01 Å
Pd ×3 at 0.3333 0.6667 0.1667; neighbours 12 Pd at 2.75–3.01 Å
Volume 65.5 Å³ per formula unit, formation energy -62 kJ/mol
Same arrangement of atoms: CrIn3, Pd3In, Ni3Si, Ni3In

### Pd20Sn13
Space group C2 (No. 5), 132 atoms in the conventional cell
Cell: a = 15.137 Å, b = 8.734 Å, c = 16.910 Å, β = 90.06 °
Sn ×4 at 0.6510 0.0418 0.2547; neighbours 9 Pd at 2.72–3.22 Å, 1 Sn at 3.31 Å
Sn ×4 at 0.6545 0.9560 0.9216; neighbours 9 Pd at 2.71–3.18 Å, 1 Sn at 3.30 Å
Sn ×4 at 0.6847 0.0025 0.5851; neighbours 10 Pd at 2.63–3.14 Å
Sn ×4 at 0.5547 0.2477 0.7459; neighbours 9 Pd at 2.73–3.24 Å, 1 Sn at 3.31 Å
Sn ×4 at 0.5934 0.7239 0.4133; neighbours 10 Pd at 2.63–3.22 Å
Sn ×4 at 0.8456 0.0425 0.0782; neighbours 9 Pd at 2.71–3.18 Å, 1 Sn at 3.31 Å
Sn ×4 at 0.5840 0.2494 0.0786; neighbours 10 Pd at 2.65–2.96 Å
Sn ×4 at 0.5843 0.7498 0.7445; neighbours 10 Pd at 2.64–2.95 Å
Sn ×4 at 0.8325 0.0021 0.4117; neighbours 10 Pd at 2.60–2.94 Å
Sn ×4 at 0.5922 0.2783 0.4217; neighbours 9 Pd at 2.63–3.23 Å, 1 Sn at 3.38 Å
Sn ×4 at 0.5527 0.7491 0.0840; neighbours 8 Pd at 2.72–3.35 Å, 2 Sn at 3.26–3.29 Å
Sn ×4 at 0.8479 0.9572 0.7469; neighbours 8 Pd at 2.68–3.24 Å, 2 Sn at 3.29–3.38 Å
Sn ×4 at 0.7495 0.7492 0.1670; neighbours 8 Pd at 2.73–2.79 Å, 6 Sn at 3.29–3.31 Å
Pd ×4 at 0.9982 0.4981 0.1672; neighbours 6 Sn at 2.72–2.96 Å, 6 Pd at 2.82–2.93 Å
Pd ×4 at 0.7523 0.7485 0.8331; neighbours 6 Sn at 2.75–2.95 Å, 6 Pd at 2.84–2.93 Å
Pd ×4 at 0.7499 0.2517 0.5009; neighbours 6 Sn at 2.75–2.93 Å, 6 Pd at 2.80–2.93 Å
Pd ×4 at 0.5902 0.2492 0.9094; neighbours 6 Sn at 2.65–2.86 Å, 5 Pd at 2.79–3.00 Å
Pd ×4 at 0.5805 0.7591 0.5757; neighbours 5 Sn at 2.61–2.86 Å, 6 Pd at 2.81–2.99 Å
Pd ×4 at 0.8288 0.9882 0.2433; neighbours 6 Sn at 2.64–2.85 Å, 5 Pd at 2.83–3.05 Å
Pd ×4 at 0.6694 0.9852 0.0871; neighbours 6 Sn at 2.65–2.89 Å, 5 Pd at 2.82–2.99 Å
Pd ×4 at 0.6721 0.0114 0.7545; neighbours 6 Sn at 2.65–2.88 Å, 5 Pd at 2.81–2.98 Å
Pd ×4 at 0.6610 0.0013 0.4176; neighbours 5 Sn at 2.60–2.86 Å, 6 Pd at 2.81–2.95 Å
Pd ×4 at 0.9977 0.4926 0.3342; neighbours 6 Sn at 2.72–3.23 Å, 7 Pd at 2.81–2.98 Å
Pd ×4 at 0.7542 0.7494 0.0022; neighbours 7 Sn at 2.72–3.35 Å, 6 Pd at 2.79–2.99 Å
Pd ×4 at 0.7504 0.2505 0.6683; neighbours 7 Sn at 2.75–3.24 Å, 6 Pd at 2.80–2.95 Å
Pd ×2 at 0.5000 0.4998 0.0000; neighbours 6 Sn at 2.71–2.86 Å, 6 Pd at 2.83–3.00 Å
Pd ×4 at 0.9978 0.0011 0.6650; neighbours 6 Sn at 2.69–2.88 Å, 6 Pd at 2.79–3.05 Å
Pd ×4 at 0.5815 0.2450 0.5863; neighbours 5 Sn at 2.60–2.80 Å, 6 Pd at 2.80–2.94 Å
Pd ×4 at 0.5909 0.7483 0.2466; neighbours 6 Sn at 2.66–2.83 Å, 5 Pd at 2.80–2.96 Å
Pd ×4 at 0.8305 0.0133 0.9132; neighbours 6 Sn at 2.65–2.87 Å, 5 Pd at 2.82–2.99 Å
Pd ×2 at 0.5000 0.9998 0.0000; neighbours 6 Sn at 2.72–2.85 Å, 6 Pd at 2.83–2.99 Å
Pd ×4 at 0.7511 0.7543 0.6649; neighbours 6 Sn at 2.68–2.86 Å, 6 Pd at 2.80–3.05 Å
Pd ×2 at 0.0000 0.0011 0.5000; neighbours 6 Sn at 2.74–2.94 Å, 6 Pd at 2.79–2.94 Å
Pd ×4 at 0.9987 0.9979 0.1676; neighbours 6 Sn at 2.73–2.94 Å, 6 Pd at 2.83–2.93 Å
Pd ×2 at 0.0000 0.5100 0.5000; neighbours 8 Pd at 2.80 Å, 6 Sn at 3.03–3.22 Å
Volume 558.9 Å³ per formula unit, formation energy -2013 kJ/mol

### PdSn
Space group Pnma (No. 62), 8 atoms in the conventional cell
Cell: a = 6.117 Å, b = 3.865 Å, c = 6.309 Å
Sn ×4 at 0.3114 0.7500 0.5927; neighbours 6 Pd at 2.64–2.79 Å, 2 Sn at 3.23 Å
Pd ×4 at 0.4888 0.7500 0.1859; neighbours 6 Sn at 2.64–2.79 Å, 4 Pd at 3.04–3.16 Å
Volume 37.3 Å³ per formula unit, formation energy -119 kJ/mol

### TbPd2Sn
Space group Fm-3m (No. 225), 16 atoms in the conventional cell
Cell: a = 6.701 Å
Tb ×4 at 0.0000 0.5000 0.0000; neighbours 8 Pd at 2.90 Å, 6 Sn at 3.35 Å, 12 Tb at 4.74 Å
Sn ×4 at 0.0000 0.5000 0.5000; neighbours 8 Pd at 2.90 Å, 6 Tb at 3.35 Å
Pd ×8 at 0.7500 0.2500 0.7500; neighbours 4 Sn at 2.90 Å, 4 Tb at 2.90 Å, 6 Pd at 3.35 Å
Volume 75.2 Å³ per formula unit, formation energy -372 kJ/mol
Same arrangement of atoms: DyRh2In, PmRh2Ga, HoAu2Al, BeTiCo2

### TbPdSn
Space group Pnma (No. 62), 12 atoms in the conventional cell
Cell: a = 7.156 Å, b = 4.583 Å, c = 7.860 Å
Tb ×4 at 0.5089 0.7500 0.2049; neighbours 6 Pd at 3.06–3.35 Å, 6 Sn at 3.16–3.28 Å, 6 Tb at 3.65–4.58 Å
Sn ×4 at 0.6925 0.7500 0.5870; neighbours 4 Pd at 2.66–2.84 Å, 6 Tb at 3.16–3.28 Å
Pd ×4 at 0.2950 0.7500 0.5846; neighbours 4 Sn at 2.66–2.84 Å, 6 Tb at 3.06–3.35 Å
Volume 64.4 Å³ per formula unit, formation energy -305 kJ/mol

### TiPdSn
Space group F-43m (No. 216), 12 atoms in the conventional cell
Cell: a = 6.136 Å
Ti ×4 at 0.5000 0.5000 0.5000; neighbours 4 Pd at 2.66 Å, 6 Sn at 3.07 Å
Sn ×4 at 0.5000 0.0000 0.5000; neighbours 4 Pd at 2.66 Å, 6 Ti at 3.07 Å
Pd ×4 at 0.7500 0.7500 0.2500; neighbours 4 Sn at 2.66 Å, 4 Ti at 2.66 Å
Volume 57.7 Å³ per formula unit, formation energy -192 kJ/mol
Same arrangement of atoms: MnTcOs, LiAlSi, VPtIn, CaBeHf

### TmPd2Sn
Space group Fm-3m (No. 225), 16 atoms in the conventional cell
Cell: a = 6.636 Å
Tm ×4 at 0.0000 0.0000 0.0000; neighbours 8 Pd at 2.87 Å, 6 Sn at 3.32 Å, 12 Tm at 4.69 Å
Sn ×4 at 0.0000 0.5000 0.0000; neighbours 8 Pd at 2.87 Å, 6 Tm at 3.32 Å
Pd ×8 at 0.7500 0.2500 0.2500; neighbours 4 Sn at 2.87 Å, 4 Tm at 2.87 Å, 6 Pd at 3.32 Å
Volume 73.1 Å³ per formula unit, formation energy -386 kJ/mol
Same arrangement of atoms: ErPd2Zn, PuRh2Cd, HfCu2Zn, HoRh2Zn